# Crystal structure (calculated, machine-learned potential, ±3 kJ/mol per atom)

### Pb2CS2O6
Space group Pnma (No. 62), 44 atoms in the conventional cell
Cell: a = 16.193 Å, b = 8.686 Å, c = 4.558 Å
Pb ×8 at 0.8643 0.4868 0.9156; neighbours 6 O at 2.39–2.76 Å, 2 S at 3.21–3.28 Å
C ×4 at 0.2882 0.2500 0.1215; neighbours 3 O at 1.28 Å
S ×4 at 0.9970 0.2500 0.4279; neighbours 3 O at 1.47 Å, 1 S at 2.02 Å
S ×4 at 0.1150 0.2500 0.5744; neighbours 1 S at 2.02 Å, 4 Pb at 3.21–3.28 Å
O ×4 at 0.9390 0.2500 0.6774; neighbours 1 S at 1.48 Å, 2 Pb at 2.62 Å
O ×8 at 0.7241 0.6200 0.0040; neighbours 1 C at 1.28 Å, 2 Pb at 2.54–2.58 Å
O ×8 at 0.9857 0.1098 0.2524; neighbours 1 S at 1.47 Å, 2 Pb at 2.63–2.76 Å
O ×4 at 0.8131 0.2500 0.1085; neighbours 1 C at 1.30 Å, 2 Pb at 2.39 Å
Volume 160.3 Å³ per formula unit, formation energy -1391 kJ/mol